## Relaxed crystal structures (computed, ±0.05 eV/atom)

Eu2Sn
Space group Pnma (No. 62), 12 atoms in the conventional cell
Cell: a = 7.710 Å, b = 5.373 Å, c = 9.911 Å
Eu ×4; neighbours 4 Sn at 3.25–3.37 Å, 8 Eu at 3.77–4.12 Å
Eu ×4; neighbours 5 Sn at 3.42–3.82 Å, 10 Eu at 3.77–4.77 Å
Sn ×4; neighbours 9 Eu at 3.25–3.82 Å
Volume 102.6 Å³ per formula unit, formation energy -0.742 eV/atom

CaMg6CoO8
Space group P4/mmm (No. 123), 16 atoms in the conventional cell
Cell: a = 4.316 Å, c = 8.512 Å
Ca ×1; neighbours 6 O at 2.16–2.24 Å
Mg ×1; neighbours 6 O at 2.14–2.16 Å
Mg ×1; neighbours 6 O at 2.12–2.16 Å
Mg ×4; neighbours 6 O at 2.07–2.19 Å
Co ×1; neighbours 6 O at 2.02–2.16 Å
O ×2; neighbours 1 Co at 2.02 Å, 4 Mg at 2.16 Å, 1 Ca at 2.24 Å
O ×2; neighbours 6 Mg at 2.12–2.16 Å
O ×2; neighbours 4 Mg at 2.16–2.19 Å, 2 Ca at 2.16 Å
O ×2; neighbours 4 Mg at 2.07–2.16 Å, 2 Co at 2.16 Å
Volume 158.6 Å³ per formula unit, formation energy -2.831 eV/atom
Same arrangement of atoms: RbMg6WO8, Mg6HfWO8, Mg6YVO8, Mg6ZnCoO8

Sc3BPb
Space group Pm-3m (No. 221), 5 atoms in the conventional cell
Cell: a = 4.639 Å
Sc ×3; neighbours 2 B at 2.32 Å, 4 Pb at 3.28 Å, 8 Sc at 3.28 Å
B ×1; neighbours 6 Sc at 2.32 Å
Pb ×1; neighbours 12 Sc at 3.28 Å
Volume 99.8 Å³ per formula unit, formation energy -0.615 eV/atom
Same arrangement of atoms: Dy3InC, Ti3InC, Nd3PbC, InTi3N

InGaS3
Space group P6_1 (No. 169), 30 atoms in the conventional cell
Cell: a = 6.660 Å, c = 17.887 Å
In ×6; neighbours 5 S at 2.47–2.69 Å
Ga ×6; neighbours 4 S at 2.25–2.31 Å
S ×6; neighbours 1 Ga at 2.26 Å, 2 In at 2.47–2.69 Å
S ×6; neighbours 1 Ga at 2.25 Å, 2 In at 2.48–2.67 Å
S ×6; neighbours 2 Ga at 2.29–2.31 Å, 1 In at 2.52 Å
Volume 114.5 Å³ per formula unit, formation energy -0.813 eV/atom
Same arrangement of atoms: InGaSe3, AlInS3, AlInSe3

* * *

## Relaxed crystal structure (±0.03 eV/atom)

### CrFe2Te4
Space group P2/m (No. 10), 7 atoms in the conventional cell
Cell: a = 6.721 Å, b = 3.856 Å, c = 6.744 Å, β = 108.35 °
Cr ×1 at 0.0000 0.0000 0.5000; neighbours 6 Te at 2.74 Å
Fe ×1 at 0.0000 0.5000 0.0000; neighbours 6 Te at 2.65 Å
Fe ×1 at 0.5000 0.0000 0.0000; neighbours 6 Te at 2.72–2.77 Å
Te ×2 at 0.7668 0.0000 0.7684; neighbours 3 Fe at 2.66–2.72 Å, 1 Cr at 2.74 Å
Te ×2 at 0.7586 0.5000 0.2441; neighbours 3 Fe at 2.65–2.77 Å, 2 Cr at 2.75 Å
Volume 165.9 Å³ per formula unit, formation energy -0.037 eV/atom